Relaxed crystal structures (computed, from a machine-learned potential, ±1.2 kcal/mol per atom)

### CaU2P2O18
Space group P1 (No. 1), 23 atoms in the conventional cell
Cell: a = 6.916 Å, b = 6.930 Å, c = 8.167 Å, α = 79.78 °, β = 82.03 °, γ = 89.18 °
Ca ×1 at 0.3314 0.1057 0.6763; neighbours 9 O at 2.33–2.99 Å
U ×1 at 0.4609 0.2510 0.0962; neighbours 7 O at 1.87–3.13 Å
U ×1 at 0.9819 0.7906 0.8902; neighbours 6 O at 1.78–2.30 Å
P ×1 at 0.9929 0.2746 0.9920; neighbours 4 O at 1.53 Å
P ×1 at 0.4790 0.7843 0.9957; neighbours 4 O at 1.53 Å
O ×1 at 0.4635 0.9261 0.1213; neighbours 1 P at 1.53 Å, 1 U at 2.22 Å
O ×1 at 0.4725 0.5719 0.0880; neighbours 1 P at 1.53 Å, 1 U at 2.22 Å
O ×1 at 0.7818 0.2460 0.0802; neighbours 1 P at 1.53 Å, 1 U at 2.21 Å
O ×1 at 0.1358 0.2570 0.1228; neighbours 1 P at 1.54 Å, 1 U at 2.23 Å
O ×1 at 0.0408 0.1189 0.8805; neighbours 1 P at 1.54 Å, 1 U at 2.30 Å, 1 Ca at 2.44 Å
O ×1 at 0.0178 0.4731 0.8742; neighbours 1 P at 1.53 Å, 1 U at 2.24 Å
O ×1 at 0.6645 0.8279 0.8687; neighbours 1 P at 1.53 Å, 1 U at 2.23 Å
O ×1 at 0.3104 0.8225 0.8907; neighbours 1 P at 1.53 Å, 1 U at 2.29 Å, 1 Ca at 2.38 Å
O ×1 at 0.6546 0.2875 0.4141; neighbours 2 O at 1.26–1.52 Å, 1 Ca at 2.99 Å, 1 U at 3.13 Å
O ×1 at 0.0608 0.8691 0.6666; neighbours 1 U at 1.82 Å, 1 Ca at 2.52 Å
O ×1 at 0.4586 0.2677 0.8654; neighbours 1 U at 1.87 Å, 1 Ca at 2.33 Å
O ×1 at 0.9235 0.7319 0.1123; neighbours 1 U at 1.78 Å
O ×1 at 0.4061 0.7431 0.4494; neighbours 2 O at 1.44 Å
O ×1 at 0.4567 0.2233 0.3796; neighbours 1 O at 1.52 Å, 1 U at 2.28 Å, 1 Ca at 2.45 Å
O ×1 at 0.6847 0.2042 0.5578; neighbours 1 O at 1.26 Å, 1 Ca at 2.56 Å
O ×1 at 0.1106 0.3937 0.5694; neighbours 1 Ca at 2.60 Å
O ×1 at 0.4988 0.7683 0.5925; neighbours 2 O at 1.44 Å, 1 Ca at 2.75 Å
O ×1 at 0.6120 0.7838 0.4282; neighbours 2 O at 1.44 Å
Volume 381.4 Å³ per formula unit, formation energy -1018 kcal/mol

### CaH10P2N2O8
Space group Pbcn (No. 60), 184 atoms in the conventional cell
Cell: a = 17.031 Å, b = 10.547 Å, c = 9.523 Å
Ca ×8 at 0.3489 0.7278 0.0014; neighbours 7 O at 2.32–2.53 Å
P ×8 at 0.3841 0.4416 0.1871; neighbours 2 O at 1.50 Å, 2 N at 1.65 Å
P ×4 at 0.5000 0.6433 0.2500; neighbours 2 O at 1.50 Å, 2 N at 1.66 Å
P ×4 at 0.5000 0.7608 0.7500; neighbours 2 O at 1.50 Å, 2 N at 1.67 Å
H ×8 at 0.4690 0.3298 0.0397; neighbours 1 N at 1.02 Å
H ×8 at 0.4071 0.5435 0.3930; neighbours 1 N at 1.02 Å
H ×8 at 0.2274 0.9345 0.9448; neighbours 1 O at 0.97 Å
H ×8 at 0.2665 0.9029 0.8009; neighbours 1 O at 0.97 Å
H ×8 at 0.5679 0.0080 0.1025; neighbours 1 O at 0.98 Å
H ×8 at 0.5380 0.8694 0.0772; neighbours 1 O at 0.97 Å
H ×8 at 0.1753 0.6162 0.0446; neighbours 1 O at 0.97 Å
H ×8 at 0.1897 0.7258 0.1479; neighbours 1 O at 0.97 Å
H ×8 at 0.3636 0.8759 0.2765; neighbours 1 O at 0.98 Å
H ×8 at 0.2760 0.8690 0.2322; neighbours 1 O at 0.97 Å
N ×8 at 0.4507 0.3352 0.1416; neighbours 1 H at 1.02 Å, 2 P at 1.65–1.67 Å
N ×8 at 0.4249 0.5496 0.2908; neighbours 1 H at 1.02 Å, 2 P at 1.66 Å
O ×8 at 0.3240 0.3763 0.2777; neighbours 1 P at 1.51 Å, 1 Ca at 2.43 Å
O ×8 at 0.4435 0.8294 0.8434; neighbours 1 P at 1.50 Å, 1 Ca at 2.45 Å
O ×8 at 0.4788 0.7148 0.1190; neighbours 1 P at 1.50 Å, 1 Ca at 2.48 Å
O ×8 at 0.3576 0.5034 0.0530; neighbours 1 P at 1.50 Å, 1 Ca at 2.42 Å
O ×8 at 0.2714 0.8916 0.9011; neighbours 2 H at 0.97 Å, 1 Ca at 2.37 Å
O ×8 at 0.5843 0.9227 0.0760; neighbours 2 H at 0.97 Å
O ×8 at 0.2166 0.6598 0.0962; neighbours 2 H at 0.97 Å, 1 Ca at 2.53 Å
O ×8 at 0.3289 0.8512 0.1993; neighbours 2 H at 0.97 Å, 1 Ca at 2.32 Å
Volume 213.8 Å³ per formula unit, formation energy -793 kcal/mol

### Pr3SiN3Se2
Space group R-3 (No. 148), 162 atoms in the conventional cell
Cell: a = 18.759 Å, c = 10.291 Å
Pr ×18 at 0.8143 0.4674 0.2186; neighbours 4 N at 2.42–2.58 Å, 3 Se at 3.02–3.13 Å
Pr ×18 at 0.1038 0.5827 0.1856; neighbours 4 N at 2.27–3.21 Å, 4 Se at 2.99–3.49 Å
Pr ×18 at 0.9212 0.5672 0.5224; neighbours 2 N at 2.32–2.51 Å, 5 Se at 2.94–3.31 Å
Si ×18 at 0.2391 0.5798 0.3677; neighbours 4 N at 1.72–1.78 Å
Se ×18 at 0.1247 0.8337 0.9985; neighbours 6 Pr at 2.94–3.13 Å
Se ×18 at 0.9156 0.2938 0.6391; neighbours 6 Pr at 3.00–3.49 Å
N ×18 at 0.1708 0.6863 0.0395; neighbours 1 Si at 1.72 Å, 3 Pr at 2.27–2.35 Å
N ×18 at 0.2234 0.6760 0.7981; neighbours 1 Si at 1.78 Å, 4 Pr at 2.42–2.58 Å
N ×18 at 0.2470 0.6740 0.3336; neighbours 2 Si at 1.73 Å, 3 Pr at 2.44–3.21 Å
Volume 174.2 Å³ per formula unit, formation energy -379 kcal/mol

### Mn2Cr3O12
Space group Pbcn (No. 60), 68 atoms in the conventional cell
Cell: a = 11.860 Å, b = 8.898 Å, c = 9.150 Å
Mn ×8 at 0.1224 0.2492 0.4523; neighbours 6 O at 1.87–2.18 Å
Cr ×4 at 0.0000 0.4858 0.7500; neighbours 4 O at 1.62–1.67 Å
Cr ×8 at 0.1492 0.0885 0.1097; neighbours 4 O at 1.61–1.68 Å
O ×8 at 0.0194 0.1544 0.0923; neighbours 1 Cr at 1.65 Å, 1 Mn at 1.93 Å
O ×8 at 0.1028 0.5968 0.8136; neighbours 1 Cr at 1.67 Å, 1 Mn at 1.88 Å
O ×8 at 0.0512 0.3837 0.6189; neighbours 1 Cr at 1.62 Å, 1 Mn at 2.11 Å
O ×8 at 0.1530 0.0989 0.5897; neighbours 1 Cr at 1.68 Å, 1 Mn at 1.87 Å
O ×8 at 0.1959 0.1228 0.2717; neighbours 1 Cr at 1.61 Å, 1 Mn at 2.18 Å
O ×8 at 0.2296 0.8310 0.4847; neighbours 1 Cr at 1.65 Å, 1 Mn at 1.92 Å
Volume 241.4 Å³ per formula unit, formation energy -660 kcal/mol

### GaNbSiS2O12
Space group Cc (No. 9), 204 atoms in the conventional cell
Cell: a = 14.754 Å, b = 8.505 Å, c = 21.801 Å, β = 90.41 °
Nb ×4 at 0.5115 0.5034 0.3614; neighbours 6 O at 1.81–2.16 Å
Nb ×4 at 0.6622 0.9992 0.0238; neighbours 6 O at 1.81–2.14 Å
Nb ×4 at 0.8364 0.4932 0.6972; neighbours 6 O at 1.86–2.07 Å
Ga ×4 at 0.5062 0.4764 0.6408; neighbours 6 O at 1.79–2.09 Å
Ga ×4 at 0.6692 0.0112 0.3049; neighbours 6 O at 1.79–2.17 Å
Ga ×4 at 0.8271 0.4962 0.9807; neighbours 6 O at 1.79–2.11 Å
Si ×4 at 0.6419 0.3333 0.7496; neighbours 4 O at 1.55–1.69 Å
Si ×4 at 0.6801 0.2814 0.4133; neighbours 4 O at 1.57–1.67 Å
Si ×4 at 0.9667 0.3537 0.0806; neighbours 4 O at 1.57–1.70 Å
S ×4 at 0.5044 0.7740 0.7473; neighbours 4 O at 1.43–1.50 Å
S ×4 at 0.8561 0.8578 0.7461; neighbours 4 O at 1.44–1.51 Å
S ×4 at 0.5233 0.8645 0.4172; neighbours 4 O at 1.43–1.50 Å
S ×4 at 0.8069 0.8507 0.4132; neighbours 4 O at 1.45–1.48 Å
S ×4 at 0.8380 0.7975 0.0871; neighbours 4 O at 1.44–1.50 Å
S ×4 at 0.6865 0.3671 0.0840; neighbours 4 O at 1.45–1.49 Å
O ×4 at 0.9862 0.1763 0.6950; neighbours 1 S at 1.43 Å, 1 Ga at 2.09 Å
O ×4 at 0.8989 0.8889 0.6881; neighbours 1 S at 1.44 Å, 1 Ga at 2.04 Å
O ×4 at 0.5878 0.4102 0.6960; neighbours 1 Si at 1.55 Å, 1 Ga at 1.79 Å
O ×4 at 0.9961 0.8143 0.3056; neighbours 1 S at 1.48 Å, 1 Nb at 2.03 Å
O ×4 at 0.5985 0.5908 0.3144; neighbours 1 Si at 1.69 Å, 1 Nb at 1.81 Å
O ×4 at 0.9133 0.1069 0.2993; neighbours 1 S at 1.46 Å, 1 Nb at 2.16 Å
O ×4 at 0.6805 0.1838 0.3522; neighbours 1 Si at 1.57 Å, 1 Ga at 1.80 Å
O ×4 at 0.5591 0.9218 0.3603; neighbours 1 S at 1.44 Å, 1 Ga at 2.17 Å
O ×4 at 0.7548 0.8859 0.3582; neighbours 1 S at 1.45 Å, 1 Ga at 2.02 Å
O ×4 at 0.6502 0.8347 0.9715; neighbours 1 Si at 1.67 Å, 1 Nb at 1.81 Å
O ×4 at 0.7740 0.0633 0.9673; neighbours 1 S at 1.47 Å, 1 Nb at 2.14 Å
O ×4 at 0.5970 0.1499 0.9645; neighbours 1 S at 1.50 Å, 1 Nb at 2.05 Å
O ×4 at 0.8558 0.6933 0.0367; neighbours 1 S at 1.44 Å, 1 Ga at 2.11 Å
O ×4 at 0.7118 0.4659 0.0324; neighbours 1 S at 1.45 Å, 1 Ga at 2.06 Å
O ×4 at 0.8902 0.3692 0.0305; neighbours 1 Si at 1.57 Å, 1 Ga at 1.79 Å
O ×4 at 0.8256 0.2908 0.6452; neighbours 1 S at 1.48 Å, 1 Nb at 2.07 Å
O ×4 at 0.9261 0.5689 0.6445; neighbours 1 Si at 1.66 Å, 1 Nb at 1.87 Å
O ×4 at 0.7408 0.5920 0.6394; neighbours 1 S at 1.49 Å, 1 Nb at 2.06 Å
O ×4 at 0.9080 0.0853 0.5926; neighbours 1 S at 1.44 Å, 1 Ga at 2.01 Å
O ×4 at 0.5066 0.3163 0.5867; neighbours 1 Si at 1.57 Å, 1 Ga at 1.80 Å
O ×4 at 0.5904 0.6188 0.5963; neighbours 1 S at 1.45 Å, 1 Ga at 1.99 Å
O ×4 at 0.5899 0.4007 0.4116; neighbours 1 Si at 1.67 Å, 1 Nb at 1.81 Å
O ×4 at 0.9902 0.1981 0.4104; neighbours 1 S at 1.50 Å, 1 Nb at 2.00 Å
O ×4 at 0.9016 0.9052 0.4049; neighbours 1 S at 1.48 Å, 1 Nb at 2.06 Å
O ×4 at 0.5906 0.1473 0.2446; neighbours 1 S at 1.44 Å, 1 Ga at 2.10 Å
O ×4 at 0.6413 0.8501 0.2553; neighbours 1 Si at 1.57 Å, 1 Ga at 1.79 Å
O ×4 at 0.7705 0.0605 0.2485; neighbours 1 S at 1.44 Å, 1 Ga at 1.99 Å
O ×4 at 0.7493 0.8814 0.0780; neighbours 1 S at 1.50 Å, 1 Nb at 2.01 Å
O ×4 at 0.7053 0.1994 0.0709; neighbours 1 S at 1.48 Å, 1 Nb at 2.09 Å
O ×4 at 0.5580 0.9696 0.0659; neighbours 1 Si at 1.70 Å, 1 Nb at 1.81 Å
O ×4 at 0.7693 0.6269 0.9289; neighbours 1 Si at 1.57 Å, 1 Ga at 1.80 Å
O ×4 at 0.8039 0.3180 0.9225; neighbours 1 S at 1.45 Å, 1 Ga at 2.01 Å
O ×4 at 0.9505 0.5395 0.9390; neighbours 1 S at 1.43 Å, 1 Ga at 2.07 Å
O ×4 at 0.9293 0.3927 0.7510; neighbours 1 S at 1.50 Å, 1 Nb at 1.99 Å
O ×4 at 0.8372 0.6833 0.7494; neighbours 1 S at 1.51 Å, 1 Nb at 1.98 Å
O ×4 at 0.7449 0.4077 0.7451; neighbours 1 Si at 1.65 Å, 1 Nb at 1.86 Å
Volume 228.0 Å³ per formula unit, formation energy -830 kcal/mol

### Cs2TlInI6
Space group Fm-3m (No. 225), 40 atoms in the conventional cell
Cell: a = 12.191 Å
Cs ×8 at 0.2500 0.2500 0.7500; neighbours 12 I at 4.31 Å
Tl ×4 at 0.0000 0.5000 0.0000; neighbours 6 I at 3.22 Å
In ×4 at 0.0000 0.5000 0.5000; neighbours 6 I at 2.88 Å
I ×24 at 0.7362 0.5000 0.0000; neighbours 1 In at 2.88 Å, 1 Tl at 3.22 Å, 4 Cs at 4.31 Å
Volume 452.9 Å³ per formula unit, formation energy -247 kcal/mol
Same arrangement of atoms: Cs2NaBiCl6, Sr2DyFeO6, K2CuAlF6, Cs2KAsF6

### YbAu
Space group Pnma (No. 62), 8 atoms in the conventional cell
Cell: a = 7.298 Å, b = 4.575 Å, c = 5.780 Å
Yb ×4 at 0.6809 0.2500 0.3605; neighbours 7 Au at 3.03–3.10 Å, 10 Yb at 3.82–4.58 Å
Au ×4 at 0.5403 0.2500 0.8546; neighbours 2 Au at 2.90 Å, 7 Yb at 3.03–3.10 Å
Volume 48.2 Å³ per formula unit, formation energy -35 kcal/mol

### LiNi2P3O12
Space group P-1 (No. 2), 36 atoms in the conventional cell
Cell: a = 7.876 Å, b = 7.919 Å, c = 8.333 Å, α = 90.37 °, β = 117.77 °, γ = 119.67 °
Li ×2 at 0.8455 0.0228 0.0540; neighbours 5 O at 1.90–2.16 Å
Ni ×2 at 0.7191 0.8578 0.5820; neighbours 6 O at 1.83–1.88 Å
Ni ×2 at 0.7025 0.3504 0.0534; neighbours 6 O at 1.82–1.89 Å
P ×2 at 0.2188 0.2541 0.7507; neighbours 4 O at 1.51–1.57 Å
P ×2 at 0.5154 0.0387 0.2579; neighbours 4 O at 1.51–1.57 Å
P ×2 at 0.2205 0.4757 0.2495; neighbours 4 O at 1.52–1.55 Å
O ×2 at 0.7123 0.5273 0.2120; neighbours 1 P at 1.51 Å, 1 Ni at 1.87 Å
O ×2 at 0.3845 0.2082 0.9093; neighbours 1 P at 1.57 Å, 1 Ni at 1.84 Å, 1 Li at 1.99 Å
O ×2 at 0.7150 0.5139 0.9011; neighbours 1 P at 1.55 Å, 1 Ni at 1.82 Å
O ×2 at 0.9721 0.4942 0.7995; neighbours 1 P at 1.52 Å, 1 Ni at 1.88 Å
O ×2 at 0.0006 0.1057 0.7572; neighbours 1 P at 1.56 Å, 1 Ni at 1.88 Å, 1 Li at 2.11 Å
O ×2 at 0.3077 0.8321 0.0947; neighbours 1 P at 1.57 Å, 1 Ni at 1.84 Å, 1 Li at 2.08 Å
O ×2 at 0.6938 0.1817 0.2132; neighbours 1 P at 1.52 Å, 1 Ni at 1.89 Å
O ×2 at 0.8252 0.8084 0.4440; neighbours 1 P at 1.51 Å, 1 Ni at 1.84 Å
O ×2 at 0.6437 0.0194 0.4509; neighbours 1 P at 1.51 Å, 1 Ni at 1.83 Å
O ×2 at 0.8627 0.7463 0.7473; neighbours 1 P at 1.55 Å, 1 Ni at 1.87 Å, 1 Li at 1.90 Å
O ×2 at 0.3715 0.1223 0.2506; neighbours 1 P at 1.55 Å, 1 Ni at 1.88 Å, 1 Li at 2.16 Å
O ×2 at 0.5751 0.3776 0.5532; neighbours 1 P at 1.52 Å, 1 Ni at 1.84 Å
Volume 190.1 Å³ per formula unit, formation energy -743 kcal/mol